Polymorphs of LuAlB4 (calculated, machine-learned potential, ±0.9 kcal/mol)

A) Pbam, 58.3 Å³ per formula unit, energy above the lowest 0.0 kcal/mol
   Lu: 14 B at 2.58–2.72 Å, 4 Al at 2.96–3.07 Å, 5 Lu at 3.48–3.75 Å
   Al: 10 B at 2.25–2.35 Å, 1 Al at 2.62 Å, 4 Lu at 2.96–3.07 Å
   B: 3 B at 1.73–1.87 Å, 2 Al at 2.31 Å, 4 Lu at 2.65–2.72 Å
   B: 3 B at 1.73 Å, 4 Al at 2.34 Å, 2 Lu at 2.58 Å
   B: 3 B at 1.73–1.87 Å, 2 Al at 2.25 Å, 4 Lu at 2.68–2.71 Å
   B: 3 B at 1.71–1.84 Å, 2 Al at 2.30 Å, 4 Lu at 2.70 Å
B) Cmmm, 58.3 Å³ per formula unit, energy above the lowest 0.5 kcal/mol
   Lu: 14 B at 2.59–2.71 Å, 4 Al at 2.96–3.08 Å, 5 Lu at 3.47–3.75 Å
   Al: 10 B at 2.26–2.34 Å, 1 Al at 2.62 Å, 4 Lu at 2.96–3.08 Å
   B: 3 B at 1.71–1.86 Å, 2 Al at 2.30 Å, 4 Lu at 2.68–2.71 Å
   B: 3 B at 1.72 Å, 4 Al at 2.34 Å, 2 Lu at 2.59 Å
   B: 3 B at 1.75–1.86 Å, 2 Al at 2.26 Å, 4 Lu at 2.68 Å

---

Polymorphs of LuAlO3 (±7 meV/atom)

a) R-3c, 48.8 Å³ per formula unit, energy above the lowest 58 meV/atom; a = 5.210 Å, c = 12.457 Å
   Lu (0.000, 0.000, 0.250): 12 O at 2.18–3.03 Å
   Al (0.333, 0.667, 0.667): 6 O at 1.88 Å
   O (0.085, 0.751, 0.583): 2 Al at 1.88 Å, 4 Lu at 2.18–3.03 Å
b) P6_3/mmc, 56.1 Å³ per formula unit, energy above the lowest 86 meV/atom; a = 3.370 Å, c = 11.397 Å
   Lu (0.000, 0.000, 0.500): 8 O at 2.20–2.85 Å
   Al (0.667, 0.333, 0.750): 5 O at 1.81–1.95 Å
   O (0.667, 0.333, 0.591): 1 Al at 1.81 Å, 3 Lu at 2.20 Å
   O (0.000, 0.000, 0.750): 3 Al at 1.95 Å, 2 Lu at 2.85 Å
c) P6_3cm, 55.5 Å³ per formula unit, energy above the lowest 66 meV/atom; a = 5.808 Å, c = 11.405 Å
   Lu (0.667, 0.333, 0.017): 7 O at 2.19–2.48 Å
   Lu (0.000, 0.000, 0.475): 7 O at 2.22–2.33 Å
   Al (0.334, 0.334, 0.750): 5 O at 1.81–1.96 Å
   O (0.667, 0.333, 0.235): 3 Al at 1.94 Å, 1 Lu at 2.48 Å
   O (0.305, 0.305, 0.592): 1 Al at 1.82 Å, 3 Lu at 2.19–2.22 Å
   O (0.360, 0.360, 0.908): 1 Al at 1.81 Å, 3 Lu at 2.23 Å
   O (0.000, 0.000, 0.271): 3 Al at 1.96 Å, 1 Lu at 2.33 Å
d) Pm-3m, 48.2 Å³ per formula unit, energy above the lowest 211 meV/atom; a = 3.640 Å
   Lu (0.000, 0.000, 0.000): 12 O at 2.57 Å
   Al (0.500, 0.500, 0.500): 6 O at 1.82 Å
   O (0.500, 0.500, 0.000): 2 Al at 1.82 Å, 4 Lu at 2.57 Å
e) Pnma, 49.1 Å³ per formula unit, energy above the lowest 0 meV/atom; a = 5.318 Å, b = 7.269 Å, c = 5.080 Å
   Lu (0.936, 0.250, 0.516): 9 O at 2.19–2.99 Å
   Al (0.500, 0.500, 0.500): 6 O at 1.89–1.92 Å
   O (0.471, 0.750, 0.596): 2 Al at 1.89 Å, 3 Lu at 2.19–2.99 Å
   O (0.200, 0.050, 0.698): 2 Al at 1.90–1.92 Å, 3 Lu at 2.23–2.54 Å

---

Polymorphs of LuAs (±0.3 kcal/mol)

a) Fm-3m, 45.3 Å³ per formula unit, relative energy 0.0 kcal/mol; a = 5.660 Å
   Lu (0.500, 0.000, 0.000): 6 As at 2.83 Å, 12 Lu at 4.00 Å
   As (0.000, 0.000, 0.000): 6 Lu at 2.83 Å

b) Pm-3m, 42.0 Å³ per formula unit, relative energy 27.1 kcal/mol; a = 3.475 Å
   Lu (0.500, 0.500, 0.500): 8 As at 3.01 Å, 6 Lu at 3.48 Å
   As (0.000, 0.000, 0.000): 8 Lu at 3.01 Å

---

Polymorphs of LuC2 (±0.5 kcal/mol)

a) Immm, 40.0 Å³ per formula unit, energy above the lowest 6.0 kcal/mol
   Lu: 8 C at 2.44–2.51 Å, 12 Lu at 3.53–4.66 Å
   C: 1 C at 1.30 Å, 4 Lu at 2.44–2.51 Å

b) I4/mmm, 37.9 Å³ per formula unit, energy above the lowest 0.0 kcal/mol
   Lu: 10 C at 2.37–2.59 Å, 12 Lu at 3.55–3.92 Å
   C: 1 C at 1.30 Å, 5 Lu at 2.37–2.59 Å